Crystal structures (computed, ±1.2 kcal/mol per atom)

### DyCr2Ge2
Space group C2/m (No. 12), 10 atoms in the conventional cell
Cell: a = 5.575 Å, b = 5.511 Å, c = 6.075 Å, β = 115.05 °
Dy ×2; neighbours 8 Ge at 3.01–3.11 Å, 8 Cr at 3.27–3.50 Å, 4 Dy at 3.92 Å
Cr ×4; neighbours 4 Cr at 2.41–3.10 Å, 4 Ge at 2.47 Å, 4 Dy at 3.27–3.50 Å
Ge ×4; neighbours 4 Cr at 2.47 Å, 1 Ge at 2.52 Å, 4 Dy at 3.01–3.11 Å
Volume 84.5 Å³ per formula unit, formation energy -49 kcal/mol

---

### CsSmGeS4
Space group P2_12_12_1 (No. 19), 28 atoms in the conventional cell
Cell: a = 6.484 Å, b = 6.737 Å, c = 17.585 Å
Cs ×4; neighbours 9 S at 3.40–4.29 Å
Sm ×4; neighbours 7 S at 2.82–2.98 Å
Ge ×4; neighbours 4 S at 2.18–2.21 Å
S ×4; neighbours 1 Ge at 2.21 Å, 2 Sm at 2.82–2.98 Å, 1 Cs at 3.40 Å
S ×4; neighbours 1 Ge at 2.21 Å, 2 Sm at 2.85 Å, 2 Cs at 3.66–3.71 Å
S ×4; neighbours 1 Ge at 2.21 Å, 2 Sm at 2.88–2.92 Å, 2 Cs at 3.60–3.81 Å
S ×4; neighbours 1 Ge at 2.18 Å, 1 Sm at 2.84 Å, 4 Cs at 3.50–4.29 Å
Volume 192.0 Å³ per formula unit, formation energy -245 kcal/mol

---

### Mg30HfVO32
Space group P4/mmm (No. 123), 64 atoms in the conventional cell
Cell: a = 8.434 Å, c = 8.419 Å
Hf ×1; neighbours 6 O at 2.14–2.21 Å
Mg ×2; neighbours 6 O at 2.06–2.11 Å
Mg ×2; neighbours 6 O at 2.00–2.12 Å
Mg ×1; neighbours 6 O at 2.10 Å
Mg ×1; neighbours 6 O at 2.09–2.11 Å
Mg ×8; neighbours 6 O at 2.07–2.15 Å
Mg ×8; neighbours 6 O at 2.10 Å
Mg ×4; neighbours 6 O at 2.10–2.12 Å
Mg ×4; neighbours 6 O at 2.09–2.13 Å
V ×1; neighbours 6 O at 2.07–2.15 Å
O ×4; neighbours 5 Mg at 2.06–2.12 Å, 1 V at 2.15 Å
O ×4; neighbours 5 Mg at 2.00–2.13 Å, 1 Hf at 2.21 Å
O ×4; neighbours 6 Mg at 2.10 Å
O ×4; neighbours 6 Mg at 2.09–2.12 Å
O ×8; neighbours 6 Mg at 2.10 Å
O ×2; neighbours 1 V at 2.07 Å, 1 Hf at 2.14 Å, 4 Mg at 2.15 Å
O ×4; neighbours 6 Mg at 2.07–2.12 Å
O ×2; neighbours 6 Mg at 2.10 Å
Volume 598.9 Å³ per formula unit, formation energy -4445 kcal/mol